## Relaxed crystal structures (calculated, machine-learned potential, ±1.2 kcal/mol per atom)

ZrMoC2
Space group R-3m (No. 166), 12 atoms in the conventional cell
Cell: a = 3.177 Å, c = 15.598 Å
Zr ×3; neighbours 6 C at 2.29 Å, 6 Zr at 3.18 Å, 6 Mo at 3.18 Å
Mo ×3; neighbours 6 C at 2.21 Å, 6 Mo at 3.18 Å, 6 Zr at 3.18 Å
C ×6; neighbours 3 Mo at 2.21 Å, 3 Zr at 2.29 Å
Volume 45.5 Å³ per formula unit, formation energy -47 kcal/mol

---

Zr4MoC5
Space group R-3m (No. 166), 30 atoms in the conventional cell
Cell: a = 3.262 Å, c = 39.858 Å
Zr ×6; neighbours 6 C at 2.32 Å, 3 Mo at 3.18 Å, 9 Zr at 3.26–3.31 Å
Zr ×6; neighbours 6 C at 2.32 Å, 12 Zr at 3.26–3.31 Å
Mo ×3; neighbours 6 C at 2.23 Å, 6 Zr at 3.18 Å, 6 Mo at 3.26 Å
C ×6; neighbours 6 Zr at 2.32 Å
C ×3; neighbours 6 Zr at 2.32 Å
C ×6; neighbours 3 Mo at 2.23 Å, 3 Zr at 2.32 Å
Volume 122.4 Å³ per formula unit, formation energy -188 kcal/mol
Same arrangement of atoms: Zr4WC5, Nb4WC5, Ta4WC5, Ti4WC5

---

C3N4
Space group Imm2 (No. 44), 14 atoms in the conventional cell
Cell: a = 2.286 Å, b = 9.474 Å, c = 5.648 Å
C ×2; neighbours 3 N at 1.32–1.44 Å
C ×4; neighbours 3 N at 1.32–1.44 Å
N ×2; neighbours 3 C at 1.44 Å
N ×4; neighbours 2 C at 1.32 Å
N ×2; neighbours 2 C at 1.32 Å
Volume 61.2 Å³ per formula unit, formation energy 95 kcal/mol